# Crystal structures (computed, ±0.03 eV per atom)

### MoSeCl7O
Space group P-1 (No. 2), 20 atoms in the conventional cell
Cell: a = 7.451 Å, b = 7.976 Å, c = 9.433 Å, α = 92.14 °, β = 111.69 °, γ = 107.89 °
Mo ×2 at 0.1728 0.3468 0.3827; neighbours 1 O at 1.65 Å, 5 Cl at 2.31–3.07 Å
Se ×2 at 0.5008 0.7633 0.2102; neighbours 3 Cl at 2.13–2.16 Å
Cl ×2 at 0.7922 0.8474 0.1920; neighbours 1 Se at 2.14 Å
Cl ×2 at 0.1051 0.2257 0.1341; neighbours 1 Mo at 2.31 Å
Cl ×2 at 0.4034 0.5263 0.6329; neighbours 2 Mo at 2.41–3.07 Å
Cl ×2 at 0.6807 0.3836 0.0219; neighbours 1 Se at 2.16 Å
Cl ×2 at 0.5692 0.9975 0.8250; neighbours 1 Se at 2.13 Å
Cl ×2 at 0.2907 0.1092 0.4710; neighbours 1 Mo at 2.38 Å
Cl ×2 at 0.8406 0.3787 0.7031; neighbours 1 Mo at 2.38 Å
O ×2 at 0.9486 0.2769 0.3962; neighbours 1 Mo at 1.65 Å
Volume 244.2 Å³ per formula unit, formation energy -8.48 eV per formula unit

### Mo3Se2ClO8
Space group P2_1 (No. 4), 28 atoms in the conventional cell
Cell: a = 6.811 Å, b = 8.572 Å, c = 7.284 Å, β = 93.69 °
Mo ×2 at 0.0003 0.9996 0.0776; neighbours 4 O at 2.00–2.12 Å, 2 Cl at 2.48–2.65 Å
Mo ×2 at 0.0523 0.9894 0.5838; neighbours 4 O at 1.96–2.04 Å, 1 Mo at 2.23 Å, 1 Cl at 3.11 Å
Mo ×2 at 0.8150 0.2665 0.3106; neighbours 4 O at 1.96–2.03 Å, 1 Mo at 2.23 Å
Se ×2 at 0.6144 0.9436 0.3618; neighbours 3 O at 1.68–1.73 Å
Se ×2 at 0.4289 0.0551 0.8786; neighbours 3 O at 1.68–1.73 Å
Cl ×2 at 0.8860 0.2299 0.8524; neighbours 3 Mo at 2.48–3.11 Å
O ×2 at 0.0057 0.9049 0.8272; neighbours 3 Mo at 1.96–2.02 Å
O ×2 at 0.4130 0.8584 0.8286; neighbours 1 Se at 1.73 Å, 1 Mo at 1.96 Å
O ×2 at 0.7074 0.9611 0.1494; neighbours 1 Se at 1.72 Å, 1 Mo at 2.12 Å
O ×2 at 0.1983 0.3730 0.5018; neighbours 1 Se at 1.68 Å, 1 Mo at 2.04 Å
O ×2 at 0.0261 0.1004 0.3408; neighbours 3 Mo at 2.01–2.10 Å
O ×2 at 0.7260 0.6169 0.3012; neighbours 1 Se at 1.71 Å, 1 Mo at 2.00 Å
O ×2 at 0.2875 0.0679 0.0589; neighbours 1 Se at 1.68 Å, 1 Mo at 2.05 Å
O ×2 at 0.6309 0.1333 0.4432; neighbours 1 Se at 1.73 Å, 1 Mo at 1.99 Å
Volume 212.2 Å³ per formula unit, formation energy -15.71 eV per formula unit

# Crystal structures (±5 kJ/mol per atom)

### Mg6MoSi
Space group Amm2 (No. 38), 16 atoms in the conventional cell
Cell: a = 4.973 Å, b = 5.661 Å, c = 10.670 Å
Mg ×4; neighbours 8 Mg at 2.82–3.06 Å, 2 Si at 2.99–3.05 Å, 2 Mo at 3.00–3.04 Å
Mg ×4; neighbours 8 Mg at 2.74–3.12 Å, 2 Mo at 3.02 Å, 2 Si at 3.04 Å
Mg ×2; neighbours 10 Mg at 2.83–3.09 Å, 2 Si at 2.96 Å
Mg ×2; neighbours 10 Mg at 2.83–3.12 Å, 2 Mo at 2.94 Å
Si ×2; neighbours 2 Mo at 2.83 Å, 10 Mg at 2.96–3.05 Å
Mo ×2; neighbours 2 Si at 2.83 Å, 10 Mg at 2.94–3.04 Å
Volume 150.2 Å³ per formula unit, formation energy 167 kJ/mol

---

### Bi3Se2ClO8
Space group P1 (No. 1), 28 atoms in the conventional cell
Cell: a = 6.572 Å, b = 7.714 Å, c = 10.298 Å, α = 89.88 °, β = 73.34 °, γ = 89.99 °
Bi ×1; neighbours 4 O at 2.05–2.44 Å, 1 Cl at 3.01 Å
Bi ×1; neighbours 5 O at 2.15–2.81 Å, 2 Cl at 2.75–2.93 Å
Bi ×1; neighbours 4 O at 2.02–2.40 Å, 1 Cl at 3.00 Å
Bi ×1; neighbours 5 O at 2.08–2.88 Å, 1 Cl at 3.20 Å
Bi ×1; neighbours 5 O at 2.07–2.63 Å, 1 Cl at 3.20 Å
Bi ×1; neighbours 5 O at 2.18–2.89 Å, 2 Cl at 2.68–2.84 Å
Se ×1; neighbours 3 O at 1.68–1.74 Å
Se ×1; neighbours 3 O at 1.70–1.74 Å
Se ×1; neighbours 3 O at 1.67–1.72 Å
Se ×1; neighbours 3 O at 1.68–1.74 Å
Cl ×1; neighbours 4 Bi at 2.68–3.20 Å
Cl ×1; neighbours 4 Bi at 2.75–3.20 Å
O ×1; neighbours 2 Bi at 2.02–2.14 Å
O ×1; neighbours 1 Se at 1.70 Å, 1 Bi at 2.40 Å
O ×1; neighbours 1 Se at 1.72 Å, 1 Bi at 2.21 Å
O ×1; neighbours 1 Se at 1.74 Å, 2 Bi at 2.24–2.61 Å
O ×1; neighbours 1 Se at 1.68 Å, 2 Bi at 2.63–2.81 Å
O ×1; neighbours 1 Se at 1.71 Å, 1 Bi at 2.31 Å
O ×1; neighbours 3 Bi at 2.05–2.63 Å
O ×1; neighbours 1 Se at 1.71 Å, 2 Bi at 2.22–2.88 Å
O ×1; neighbours 1 Se at 1.67 Å, 1 Bi at 2.42 Å
O ×1; neighbours 1 Se at 1.74 Å, 2 Bi at 2.24–2.65 Å
O ×1; neighbours 3 Bi at 2.07–2.53 Å
O ×1; neighbours 3 Bi at 2.08–2.54 Å
O ×1; neighbours 1 Se at 1.70 Å, 1 Bi at 2.21 Å
O ×1; neighbours 1 Se at 1.71 Å, 1 Bi at 2.15 Å
O ×1; neighbours 1 Se at 1.68 Å, 1 Bi at 2.44 Å
O ×1; neighbours 1 Se at 1.74 Å, 2 Bi at 2.28–2.89 Å
Volume 250.1 Å³ per formula unit, formation energy -1425 kJ/mol

---

### LaCO4
Space group Pnma (No. 62), 24 atoms in the conventional cell
Cell: a = 7.565 Å, b = 5.037 Å, c = 8.050 Å
La ×4; neighbours 10 O at 2.48–2.68 Å
C ×4; neighbours 3 O at 1.27–1.29 Å
O ×4; neighbours 2 La at 2.48–2.52 Å
O ×8; neighbours 1 C at 1.29 Å, 3 La at 2.61–2.68 Å
O ×4; neighbours 1 C at 1.27 Å, 2 La at 2.56 Å
Volume 76.7 Å³ per formula unit, formation energy -1314 kJ/mol

---

### CePm3
Space group P6_3/mmc (No. 194), 8 atoms in the conventional cell
Cell: a = 7.236 Å, c = 5.841 Å
Ce ×2; neighbours 12 Pm at 3.60–3.62 Å, 6 Ce at 5.10 Å
Pm ×6; neighbours 8 Pm at 3.59–3.63 Å, 4 Ce at 3.60–3.62 Å
Volume 132.4 Å³ per formula unit, formation energy 17 kJ/mol
Same arrangement of atoms: ThZr3, TaIr3, NaAu3, NdEr3

---

### Tb4RhCd
Space group F-43m (No. 216), 96 atoms in the conventional cell
Cell: a = 13.533 Å
Tb ×16; neighbours 3 Rh at 2.82 Å, 3 Cd at 3.39 Å, 9 Tb at 3.47–3.82 Å
Tb ×24; neighbours 2 Cd at 3.26 Å, 2 Rh at 3.47 Å, 10 Tb at 3.47–3.59 Å
Tb ×24; neighbours 2 Rh at 2.79 Å, 2 Cd at 3.47 Å, 10 Tb at 3.59–3.63 Å
Cd ×16; neighbours 3 Cd at 3.06 Å, 9 Tb at 3.26–3.47 Å
Rh ×16; neighbours 9 Tb at 2.79–3.47 Å
Volume 154.9 Å³ per formula unit, formation energy -269 kJ/mol
Same arrangement of atoms: Lu4PtCd, La4RuCd, Sm4PdCd, La4PdCd

---

### CeSe2
Space group P1 (No. 1), 36 atoms in the conventional cell
Cell: a = 5.532 Å, b = 12.800 Å, c = 14.249 Å, α = 78.17 °, β = 88.59 °, γ = 87.23 °
Ce ×1; neighbours 7 Se at 2.90–3.04 Å
Ce ×1; neighbours 7 Se at 2.79–3.09 Å
Ce ×1; neighbours 8 Se at 2.95–3.26 Å
Ce ×1; neighbours 8 Se at 2.90–3.17 Å
Ce ×1; neighbours 9 Se at 2.86–3.44 Å
Ce ×1; neighbours 8 Se at 2.89–4.00 Å
Ce ×1; neighbours 7 Se at 2.93–3.47 Å
Ce ×1; neighbours 8 Se at 2.96–3.35 Å
Ce ×1; neighbours 8 Se at 2.98–3.99 Å
Ce ×1; neighbours 8 Se at 2.96–3.25 Å
Ce ×1; neighbours 10 Se at 2.97–3.89 Å
Ce ×1; neighbours 8 Se at 2.85–3.28 Å
Se ×1; neighbours 1 Se at 2.34 Å, 3 Ce at 2.88–3.19 Å
Se ×1; neighbours 2 Se at 2.68–2.86 Å, 4 Ce at 2.99–3.25 Å
Se ×1; neighbours 1 Se at 2.38 Å, 3 Ce at 3.00–3.07 Å
Se ×1; neighbours 4 Ce at 2.86–3.08 Å
Se ×1; neighbours 1 Se at 2.35 Å, 3 Ce at 2.92–3.07 Å
Se ×1; neighbours 2 Se at 2.71–2.82 Å, 5 Ce at 3.07–3.89 Å
Se ×1; neighbours 1 Se at 2.34 Å, 3 Ce at 2.95–3.15 Å
Se ×1; neighbours 2 Se at 2.68–2.86 Å, 4 Ce at 3.00–3.15 Å
Se ×1; neighbours 1 Se at 2.38 Å, 3 Ce at 2.96–3.21 Å
Se ×1; neighbours 4 Ce at 2.89–3.10 Å
Se ×1; neighbours 1 Se at 2.35 Å, 3 Ce at 2.93–3.06 Å
Se ×1; neighbours 2 Se at 2.71–2.82 Å, 5 Ce at 3.09–3.83 Å
Se ×1; neighbours 6 Ce at 3.20–3.47 Å
Se ×1; neighbours 4 Ce at 2.96–3.10 Å
Se ×1; neighbours 1 Se at 2.37 Å, 3 Ce at 3.05–3.08 Å
Se ×1; neighbours 4 Ce at 2.84–3.11 Å
Se ×1; neighbours 1 Se at 2.37 Å, 3 Ce at 3.02–3.06 Å
Se ×1; neighbours 5 Ce at 2.85–3.99 Å
Se ×1; neighbours 4 Ce at 2.79–3.03 Å
Se ×1; neighbours 4 Ce at 2.93–3.09 Å
Se ×1; neighbours 4 Ce at 2.98–3.08 Å
Se ×1; neighbours 5 Ce at 2.94–4.00 Å
Se ×1; neighbours 5 Ce at 2.90–3.17 Å
Se ×1; neighbours 5 Ce at 2.97–3.44 Å
Volume 82.2 Å³ per formula unit, formation energy -508 kJ/mol

---

### Tl8Ge5O14
Space group R-3c (No. 167), 162 atoms in the conventional cell
Cell: a = 9.481 Å, c = 40.050 Å
Tl ×36; neighbours 3 O at 2.49–2.54 Å
Tl ×12; neighbours 3 O at 2.53 Å
Ge ×18; neighbours 4 O at 1.73–1.77 Å
Ge ×12; neighbours 4 O at 1.72–1.75 Å
O ×36; neighbours 2 Ge at 1.75–1.77 Å
O ×36; neighbours 1 Ge at 1.73 Å, 3 Tl at 2.50–2.54 Å
O ×12; neighbours 1 Ge at 1.72 Å, 3 Tl at 2.49 Å
Volume 519.7 Å³ per formula unit, formation energy -3745 kJ/mol

---

### Eu2Sb3
Space group P2_1/c (No. 14), 40 atoms in the conventional cell
Cell: a = 6.510 Å, b = 12.660 Å, c = 14.948 Å, β = 90.10 °
Eu ×4; neighbours 10 Sb at 3.29–4.10 Å, 6 Eu at 4.04–4.54 Å
Eu ×4; neighbours 10 Sb at 3.27–4.13 Å, 6 Eu at 4.04–4.55 Å
Eu ×4; neighbours 8 Sb at 3.28–3.47 Å, 8 Eu at 4.12–4.56 Å
Eu ×4; neighbours 8 Sb at 3.28–3.49 Å, 8 Eu at 4.21–4.61 Å
Sb ×4; neighbours 1 Sb at 2.93 Å, 6 Eu at 3.29–3.47 Å
Sb ×4; neighbours 2 Sb at 2.89–2.93 Å, 6 Eu at 3.32–3.88 Å
Sb ×4; neighbours 2 Sb at 2.89–3.03 Å, 6 Eu at 3.27–4.13 Å
Sb ×4; neighbours 2 Sb at 2.89–3.03 Å, 6 Eu at 3.29–4.10 Å
Sb ×4; neighbours 2 Sb at 2.89–2.94 Å, 6 Eu at 3.28–3.88 Å
Sb ×4; neighbours 1 Sb at 2.94 Å, 6 Eu at 3.31–3.49 Å
Volume 154.0 Å³ per formula unit, formation energy -464 kJ/mol